## Crystal structure (calculated, ±0.03 eV per atom)

Fe2Se2O7
Space group Pccn (No. 56), 88 atoms in the conventional cell
Cell: a = 6.612 Å, b = 12.777 Å, c = 13.157 Å
Fe ×4; neighbours 6 O at 1.92–2.10 Å
Fe ×4; neighbours 4 O at 1.84–1.89 Å
Fe ×8; neighbours 6 O at 1.92–2.14 Å
Se ×8; neighbours 3 O at 1.68–1.72 Å
Se ×8; neighbours 3 O at 1.69–1.73 Å
O ×8; neighbours 3 Fe at 1.84–1.92 Å
O ×8; neighbours 1 Se at 1.68 Å, 1 Fe at 2.00 Å
O ×8; neighbours 1 Se at 1.70 Å, 1 Fe at 1.89 Å
O ×8; neighbours 1 Se at 1.72 Å, 2 Fe at 2.05–2.08 Å
O ×8; neighbours 1 Se at 1.69 Å, 1 Fe at 1.94 Å
O ×8; neighbours 1 Se at 1.70 Å, 1 Fe at 1.98 Å
O ×8; neighbours 1 Se at 1.73 Å, 2 Fe at 2.10–2.14 Å
Volume 138.9 Å³ per formula unit, formation energy -14.09 eV per formula unit